Mixtures of solids and their lowest-energy products at 0 K (calculated)

ThBr4 + W: no products of lower energy found
SnO2 + Ac2O3: no products of lower energy found
XeF6 + UF6: no products of lower energy found
BBr3 + SnBr4: no products of lower energy found

Sc2Te3 + K2Te: no products of lower energy found
TlF + LiF: no products of lower energy found
AcBr3 + Zn: no products of lower energy found
HgCl2 + MoCl6: no products of lower energy found
Ir2S3 + 2 Gd = 2 Ir + Gd2S3   -9.71 ± 0.2 eV
3 TiCl4 + Bi = BiCl3 + 3 TiCl3   -0.74 ± 0.3 eV
Tl2O3 + Nb2O5: no products of lower energy found
AsCl5 + SnCl2 = AsCl3 + SnCl4   -2.04 ± 0.07 eV
BeSe + OsSe2: no products of lower energy found
Tb2O3 + Rb2O: no products of lower energy found

TbF3 + SiF4: no products of lower energy found

SnBr4 + 2 RbBr ⟶ Rb2SnBr6
Formation energies (kJ/mol): SnBr4 -371.1; RbBr -388.6; Rb2SnBr6 -1215.3.
ΔE = 1×(-1215.3) − 1×(-371.1) − 2×(-388.6) ≈ -67 ± 6 kJ/mol

2 As2O3 + 3 Mo ⟶ 4 As + 3 MoO2
Formation energies (kJ/mol): As2O3 -665.4; Mo 0.0; As 0.0; MoO2 -588.0.
ΔE = 4×(0.0) + 3×(-588.0) − 2×(-665.4) − 3×(0.0) ≈ -433 ± 20 kJ/mol

Y2S3 + Rh: no products of lower energy found

Al2S3 + 2 Np ⟶ 2 Al + Np2S3
Formation energies (kJ/mol): Al2S3 -638; Np 0; Al 0; Np2S3 -988.
ΔE = 2×(0) + 1×(-988) − 1×(-638) − 2×(0) = -350 ± 60 kJ/mol

ZrS2 + Y2S3 ⟶ Y2ZrS5
Formation energies (kJ/mol): ZrS2 -504.4; Y2S3 -1175.5; Y2ZrS5 -1703.8.
ΔE = 1×(-1703.8) − 1×(-504.4) − 1×(-1175.5) ≈ -24 ± 18 kJ/mol

MnF4 + 2 Sr ⟶ Mn + 2 SrF2
Formation energies (kJ/mol): MnF4 -1109; Sr 0; Mn 0; SrF2 -1232.
ΔE = 1×(0) + 2×(-1232) − 1×(-1109) − 2×(0) = -1355 ± 13 kJ/mol

IrF4 + LaF3: no products of lower energy found

2 Yb2Se3 + Cu -> Yb3Se4 + CuYbSe2   -0.24 ± 0.4 eV
UF6 + CF4: no products of lower energy found
2 Ag2O + 4 CoO -> 3 Ag + Co3O4 + AgCoO2   -3.09 ± 0.3 eV
SrTe + Sm: no products of lower energy found
MoCl4 + HCl: no products of lower energy found
CeN + Pm -> Ce + PmN   -0.11 ± 0.3 eV